Mixtures of solids and their lowest-energy products at 0 K (computed, machine-learned potential)

HgS + PtS2: no products of lower energy found
CrI3 + NiI2: no products of lower energy found
As2S3 + In2S3: no products of lower energy found
In2O3 + Hg: no products of lower energy found
3 Na2O + 2 Sm ⟶ 6 Na + Sm2O3   -576 ± 20 kJ/mol
Sc2Se3 + 2 Hf ⟶ Hf2Se + 2 ScSe   -33 ± 30 kJ/mol
RuCl3 + HfCl4: no products of lower energy found
3 TcBr4 + 4 Y ⟶ 3 Tc + 4 YBr3   -2709 ± 40 kJ/mol


CdTe + In: no products of lower energy found
XeF6 + RhF3: no products of lower energy found
AuF3 + Eu -> Au + EuF3   -296 ± 2 kcal/mol
SrSe + NiSe: no products of lower energy found
3 CeF4 + Bi -> BiF3 + 3 CeF3   -79 ± 7 kcal/mol
NH3 + Ta3N5: no products of lower energy found